Relaxed crystal structures (computed, from a machine-learned potential, ±5 kJ/mol per atom)

### FeNi3
Space group Pmmn (No. 59), 8 atoms in the conventional cell, origin choice 2
Cell: a = 4.055 Å, b = 4.996 Å, c = 4.333 Å
Fe ×2 at 0.2500 0.2500 0.6656; neighbours 12 Ni at 2.49 Å, 4 Fe at 3.52 Å
Ni ×2 at 0.7500 0.2500 0.3291; neighbours 8 Ni at 2.48–2.52 Å, 4 Fe at 2.50 Å
Ni ×4 at 0.2500 0.4982 0.1664; neighbours 8 Ni at 2.48–2.52 Å, 4 Fe at 2.49 Å
Volume 43.9 Å³ per formula unit, formation energy -30 kJ/mol

---

### KNbO2F
Space group P4/mmm (No. 123), 5 atoms in the conventional cell
Cell: a = 3.971 Å, c = 4.250 Å
K ×1 at 0.0000 0.0000 0.0000; neighbours 4 F at 2.81 Å, 8 O at 2.91 Å
Nb ×1 at 0.5000 0.5000 0.5000; neighbours 4 O at 1.99 Å, 2 F at 2.12 Å
O ×2 at 0.5000 0.0000 0.5000; neighbours 2 Nb at 1.99 Å, 4 K at 2.91 Å
F ×1 at 0.5000 0.5000 0.0000; neighbours 2 Nb at 2.12 Å, 4 K at 2.81 Å
Volume 67.0 Å³ per formula unit, formation energy -1300 kJ/mol
Same arrangement of atoms: BaFeO2F

Relaxed crystal structures (±1.2 kcal/mol per atom)

### Tm3Cu4Sn4
Space group Immm (No. 71), 22 atoms in the conventional cell
Cell: a = 4.378 Å, b = 6.865 Å, c = 14.426 Å
Tm ×2 at 0.5000 0.5000 0.5000; neighbours 6 Sn at 2.99–3.11 Å, 8 Cu at 3.55 Å, 6 Tm at 3.92–4.38 Å
Tm ×4 at 0.0000 0.5000 0.8689; neighbours 6 Cu at 3.11–3.13 Å, 8 Sn at 3.11–3.64 Å, 5 Tm at 3.78–4.38 Å
Cu ×8 at 0.5000 0.1898 0.8284; neighbours 4 Sn at 2.58–2.68 Å, 3 Cu at 2.61–3.26 Å, 5 Tm at 3.11–3.55 Å
Sn ×4 at 0.5000 0.5000 0.7157; neighbours 6 Cu at 2.63–2.68 Å, 5 Tm at 3.11–3.64 Å
Sn ×4 at 0.0000 0.7973 0.5000; neighbours 2 Cu at 2.58 Å, 1 Sn at 2.78 Å, 6 Tm at 2.99–3.21 Å
Volume 216.8 Å³ per formula unit, formation energy -154 kcal/mol

### MgH6B2O7
Space group P4_2/n (No. 86), 64 atoms in the conventional cell, origin choice 2
Cell: a = 7.562 Å, c = 8.135 Å
Mg ×4 at 0.5000 0.0000 0.5000; neighbours 6 O at 2.06–2.14 Å
B ×8 at 0.3627 0.8698 0.8568; neighbours 4 O at 1.44–1.50 Å
H ×8 at 0.2868 0.8853 0.0974; neighbours 1 O at 0.98 Å
H ×8 at 0.3472 0.3866 0.4391; neighbours 1 O at 0.97 Å
H ×8 at 0.3793 0.4438 0.7047; neighbours 1 O at 0.96 Å
O ×4 at 0.2500 0.7500 0.7669; neighbours 2 B at 1.44 Å
O ×8 at 0.2680 0.4852 0.4183; neighbours 1 H at 0.97 Å, 1 B at 1.47 Å, 1 Mg at 2.14 Å
O ×8 at 0.2687 0.9559 0.9978; neighbours 1 H at 0.98 Å, 1 B at 1.50 Å, 1 Mg at 2.06 Å
O ×8 at 0.4098 0.0124 0.7411; neighbours 1 H at 0.96 Å, 1 B at 1.48 Å, 1 Mg at 2.08 Å
Volume 116.3 Å³ per formula unit, formation energy -709 kcal/mol